## Relaxed crystal structures (computed, machine-learned potential, ±1.2 kcal/mol per atom)

PrFeGe2
Space group P2_1/m (No. 11), 8 atoms in the conventional cell
Cell: a = 4.412 Å, b = 4.204 Å, c = 8.267 Å, β = 104.22 °
Pr ×2 at 0.8875 0.2500 0.7921; neighbours 10 Ge at 3.03–3.44 Å, 5 Fe at 3.16–3.61 Å, 6 Pr at 3.94–4.41 Å
Fe ×2 at 0.6179 0.2500 0.3891; neighbours 5 Ge at 2.30–2.44 Å, 2 Fe at 3.13 Å, 5 Pr at 3.16–3.61 Å
Ge ×2 at 0.4411 0.7500 0.9005; neighbours 1 Fe at 2.34 Å, 2 Ge at 2.64 Å, 6 Pr at 3.16–3.40 Å
Ge ×2 at 0.1845 0.2500 0.4976; neighbours 4 Fe at 2.30–2.44 Å, 2 Ge at 2.66 Å, 4 Pr at 3.03–3.44 Å
Volume 74.3 Å³ per formula unit, formation energy -58 kcal/mol

---

MgHg2
Space group C2/m (No. 12), 12 atoms in the conventional cell
Cell: a = 12.938 Å, b = 3.462 Å, c = 6.000 Å, β = 109.81 °
Mg ×4 at 0.6569 0.5000 0.0879; neighbours 8 Hg at 2.87–3.13 Å, 4 Mg at 3.41–3.46 Å
Hg ×4 at 0.6745 0.5000 0.6216; neighbours 4 Mg at 2.87–3.13 Å, 6 Hg at 3.03–3.30 Å
Hg ×4 at 0.5100 0.0000 0.2565; neighbours 4 Mg at 2.98 Å, 6 Hg at 3.00–3.23 Å
Volume 63.2 Å³ per formula unit, formation energy -13 kcal/mol

---

Mg16Al12Si
Space group R3m (No. 160), 87 atoms in the conventional cell
Cell: a = 14.686 Å, c = 9.142 Å
Mg ×9 at 0.2673 0.1337 0.4502; neighbours 5 Al at 2.95–3.11 Å, 7 Mg at 2.99–3.12 Å
Mg ×3 at 0.0000 0.0000 0.9983; neighbours 1 Si at 2.74 Å, 12 Al at 3.11–3.25 Å, 3 Mg at 3.12 Å
Mg ×9 at 0.4345 0.2173 0.2198; neighbours 4 Mg at 2.99–3.12 Å, 6 Al at 3.04–3.13 Å
Mg ×9 at 0.8080 0.9040 0.4894; neighbours 5 Al at 2.93–3.10 Å, 1 Si at 3.01 Å, 6 Mg at 3.06–3.28 Å
Mg ×18 at 0.6399 0.9588 0.3633; neighbours 5 Al at 2.86–3.10 Å, 7 Mg at 3.03–3.28 Å
Al ×9 at 0.1260 0.0630 0.7067; neighbours 3 Al at 2.68–2.78 Å, 8 Mg at 2.93–3.11 Å
Al ×9 at 0.5857 0.7928 0.6077; neighbours 3 Al at 2.68–2.74 Å, 8 Mg at 2.94–3.25 Å
Al ×18 at 0.4823 0.3329 0.5173; neighbours 3 Al at 2.70–2.74 Å, 7 Mg at 2.86–3.19 Å, 1 Si at 2.90 Å
Si ×3 at 0.0000 0.0000 0.2976; neighbours 4 Mg at 2.74–3.01 Å, 6 Al at 2.90 Å
Volume 569.2 Å³ per formula unit, formation energy -3 kcal/mol
Same arrangement of atoms: Mg16HgAl12, Mg16Al12Ga, Mg16AgAl12, Mg16Al12Ge

---

PrRhO3
Space group Pnma (No. 62), 20 atoms in the conventional cell
Cell: a = 5.766 Å, b = 7.750 Å, c = 5.363 Å
Pr ×4 at 0.5730 0.2500 0.4782; neighbours 9 O at 2.31–3.20 Å
Rh ×4 at 0.0000 0.0000 0.5000; neighbours 6 O at 2.03–2.07 Å
O ×8 at 0.1960 0.9475 0.8135; neighbours 2 Rh at 2.06 Å, 3 Pr at 2.35–2.69 Å
O ×4 at 0.0342 0.7500 0.3925; neighbours 2 Rh at 2.03 Å, 3 Pr at 2.31–3.20 Å
Volume 59.9 Å³ per formula unit, formation energy -277 kcal/mol

---

SrCaCoP2O8
Space group P-1 (No. 2), 26 atoms in the conventional cell
Cell: a = 5.602 Å, b = 6.848 Å, c = 9.348 Å, α = 109.10 °, β = 101.31 °, γ = 98.82 °
Sr ×2 at 0.2637 0.8077 0.0628; neighbours 8 O at 2.54–2.93 Å
Ca ×2 at 0.0086 0.4193 0.6622; neighbours 6 O at 2.27–2.38 Å
Co ×2 at 0.6388 0.8472 0.5610; neighbours 6 O at 1.98–2.41 Å
P ×2 at 0.3890 0.4168 0.2208; neighbours 4 O at 1.52–1.55 Å
P ×2 at 0.8384 0.0364 0.2993; neighbours 4 O at 1.51–1.56 Å
O ×2 at 0.8491 0.5581 0.8800; neighbours 1 P at 1.54 Å, 1 Ca at 2.36 Å, 2 Sr at 2.56–2.74 Å
O ×2 at 0.6148 0.4546 0.1573; neighbours 1 P at 1.52 Å, 1 Ca at 2.27 Å, 1 Sr at 2.54 Å
O ×2 at 0.6540 0.8014 0.7651; neighbours 1 P at 1.53 Å, 1 Co at 2.02 Å, 1 Sr at 2.54 Å
O ×2 at 0.9574 0.0922 0.6841; neighbours 1 P at 1.56 Å, 1 Co at 2.08 Å, 1 Ca at 2.29 Å, 1 Sr at 2.82 Å
O ×2 at 0.0232 0.7298 0.5991; neighbours 1 P at 1.55 Å, 2 Ca at 2.28–2.38 Å, 1 Co at 2.41 Å
O ×2 at 0.2656 0.0005 0.8716; neighbours 1 P at 1.51 Å, 2 Sr at 2.55–2.61 Å
O ×2 at 0.4270 0.5874 0.3858; neighbours 1 P at 1.55 Å, 1 Co at 1.98 Å, 1 Ca at 2.38 Å
O ×2 at 0.6270 0.9683 0.3712; neighbours 1 P at 1.56 Å, 2 Co at 2.15–2.18 Å, 1 Sr at 2.93 Å
Volume 161.5 Å³ per formula unit, formation energy -857 kcal/mol

---

TaPtTe5
Space group Cmcm (No. 63), 28 atoms in the conventional cell
Cell: a = 3.711 Å, b = 13.402 Å, c = 15.448 Å
Ta ×4 at 0.0000 0.4891 0.7500; neighbours 8 Te at 2.82–2.93 Å, 2 Ta at 3.71 Å
Te ×4 at 0.5000 0.3304 0.7500; neighbours 2 Ta at 2.82 Å, 4 Te at 3.31 Å
Te ×8 at 0.5000 0.1096 0.0805; neighbours 2 Pt at 2.67 Å, 1 Ta at 2.93 Å, 2 Te at 3.31 Å
Te ×8 at 0.0000 0.1011 0.8525; neighbours 1 Pt at 2.65 Å, 2 Ta at 2.86 Å, 1 Te at 3.17 Å
Pt ×4 at 0.0000 0.0000 0.0000; neighbours 6 Te at 2.65–2.67 Å
Volume 192.1 Å³ per formula unit, formation energy -61 kcal/mol